Relaxed crystal structures (computed, machine-learned potential, ±5 kJ/mol per atom)

Tb5Ni2In4
Space group Pbam (No. 55), 22 atoms in the conventional cell
Cell: a = 7.912 Å, b = 17.859 Å, c = 3.569 Å
Tb ×2 at 0.0000 0.5000 0.5000
Tb ×4 at 0.2462 0.2778 0.5000
Tb ×4 at 0.1206 0.0854 0.5000
In ×4 at 0.2065 0.9290 0.0000
In ×4 at 0.0674 0.6519 0.0000
Ni ×4 at 0.0232 0.1958 0.0000
Volume 252.1 Å³ per formula unit, formation energy -658 kJ/mol

---

Li3Co3NiO8
Space group P6_3mc (No. 186), 30 atoms in the conventional cell
Cell: a = 5.549 Å, c = 8.998 Å
Li ×6 at 0.8328 0.6656 0.0514
Co ×6 at 0.8313 0.6626 0.7858
Ni ×2 at 0.6667 0.3333 0.5132
O ×2 at 0.0000 0.0000 0.1788
O ×6 at 0.8410 0.6820 0.4074
O ×6 at 0.5176 0.4824 0.6573
O ×2 at 0.6667 0.3333 0.8968
Volume 120.0 Å³ per formula unit, formation energy -2230 kJ/mol

---

Cs5AgTi6Se27
Space group P31c (No. 159), 78 atoms in the conventional cell
Cell: a = 13.495 Å, c = 13.890 Å
Cs ×6 at 0.6494 0.0308 0.7370
Cs ×2 at 0.3333 0.6667 0.4507
Cs ×2 at 0.6667 0.3333 0.5842
Ti ×6 at 0.0181 0.3419 0.3946
Ti ×6 at 0.9925 0.3183 0.6345
Ag ×2 at 0.0000 0.0000 0.5005
Se ×6 at 0.1569 0.3485 0.0123
Se ×6 at 0.4919 0.1886 0.1852
Se ×6 at 0.5366 0.1257 0.3980
Se ×6 at 0.9840 0.4696 0.0194
Se ×6 at 0.0885 0.1950 0.1207
Se ×6 at 0.0866 0.1959 0.3875
Se ×6 at 0.1391 0.4658 0.2596
Se ×6 at 0.3157 0.1174 0.2675
Se ×6 at 0.6624 0.8242 0.5082
Volume 1095.4 Å³ per formula unit, formation energy -3589 kJ/mol

---

MoO2
Space group Pnma (No. 62), 24 atoms in the conventional cell
Cell: a = 8.930 Å, b = 3.206 Å, c = 10.744 Å
Mo ×4 at 0.9354 0.2500 0.6151
Mo ×4 at 0.0797 0.7500 0.8914
O ×4 at 0.4387 0.2500 0.5734
O ×4 at 0.5035 0.2500 0.2212
O ×4 at 0.1088 0.2500 0.5028
O ×4 at 0.2816 0.7500 0.3581
Volume 38.4 Å³ per formula unit, formation energy -495 kJ/mol